# Crystal structure (calculated, from a machine-learned potential, ±5 kJ/mol per atom)

NdCu2Si2
Space group I4/mmm (No. 139), 10 atoms in the conventional cell
Cell: a = 4.044 Å, c = 9.903 Å
Nd ×2 at 0.5000 0.5000 0.5000; neighbours 10 Si at 3.10–3.76 Å, 8 Cu at 3.20 Å, 4 Nd at 4.04 Å
Cu ×4 at 0.0000 0.5000 0.7500; neighbours 4 Si at 2.40 Å, 4 Cu at 2.86 Å, 4 Nd at 3.20 Å
Si ×4 at 0.0000 0.0000 0.6200; neighbours 1 Si at 2.38 Å, 4 Cu at 2.40 Å, 5 Nd at 3.10–3.76 Å
Volume 81.0 Å³ per formula unit, formation energy -303 kJ/mol

---

NdCuSn
Space group P6_3mc (No. 186), 6 atoms in the conventional cell
Cell: a = 4.544 Å, c = 7.533 Å
Nd ×2; neighbours 6 Cu at 3.02–3.48 Å, 6 Sn at 3.14–3.32 Å, 8 Nd at 3.77–4.54 Å
Cu ×2; neighbours 4 Sn at 2.68–3.21 Å, 6 Nd at 3.02–3.48 Å
Sn ×2; neighbours 4 Cu at 2.68–3.21 Å, 6 Nd at 3.14–3.32 Å
Volume 67.3 Å³ per formula unit, formation energy -212 kJ/mol